# Crystal structure (computed, from a machine-learned potential, ±1.2 kcal/mol per atom)

ZnH16C4N2Br4
Space group P2_1/c (No. 14), 108 atoms in the conventional cell
Cell: a = 8.510 Å, b = 12.080 Å, c = 15.830 Å, β = 122.14 °
Zn ×4 at 0.2392 0.7929 0.0665
H ×4 at 0.5059 0.6773 0.4023
H ×4 at 0.7571 0.9976 0.7369
H ×4 at 0.6177 0.2915 0.1758
H ×4 at 0.7841 0.8955 0.2004
H ×4 at 0.8967 0.5736 0.2020
H ×4 at 0.4313 0.0589 0.6971
H ×4 at 0.9752 0.9128 0.1346
H ×4 at 0.7897 0.7323 0.9496
H ×4 at 0.6897 0.9582 0.4348
H ×4 at 0.4798 0.1911 0.5433
H ×4 at 0.3337 0.4699 0.4140
H ×4 at 0.1289 0.9269 0.3131
H ×4 at 0.1845 0.0710 0.6234
H ×4 at 0.3395 0.2473 0.6733
H ×4 at 0.7682 0.0432 0.2013
H ×4 at 0.0518 0.5488 0.3766
C ×4 at 0.8794 0.0030 0.7321
C ×4 at 0.7808 0.5280 0.6632
C ×4 at 0.4923 0.2338 0.6071
C ×4 at 0.6872 0.5855 0.8741
Br ×4 at 0.4689 0.2006 0.3447
Br ×4 at 0.9267 0.2541 0.6096
Br ×4 at 0.0394 0.7747 0.6228
Br ×4 at 0.7186 0.4904 0.4082
N ×4 at 0.0432 0.0178 0.8341
N ×4 at 0.3296 0.2059 0.6138
Volume 344.5 Å³ per formula unit, formation energy −260 kcal/mol